Relaxed crystal structure (computed, ±0.03 eV per atom)

Rh2TeO6
Space group P4_2/mnm (No. 136), 18 atoms in the conventional cell
Cell: a = 4.556 Å, c = 9.251 Å
Te ×2 at 0.0000 0.0000 0.0000
Rh ×4 at 0.0000 0.0000 0.3331
O ×4 at 0.3004 0.3004 0.0000
O ×8 at 0.3096 0.3096 0.3383
Volume 96.0 Å³ per formula unit, formation energy -9.10 eV per formula unit
Same arrangement of atoms: ZnSb2O6, CoFe2O6, HgSb2O6, CoBi2O6